# Crystal structure (calculated, from a machine-learned potential, ±0.04 eV/atom)

K2ThMo3O12
Space group P-1 (No. 2), 36 atoms in the conventional cell
Cell: a = 5.378 Å, b = 10.781 Å, c = 10.923 Å, α = 67.47 °, β = 82.94 °, γ = 79.02 °
K ×2 at 0.4642 0.7819 0.5749; neighbours 7 O at 2.60–2.91 Å
K ×2 at 0.0127 0.4363 0.1896; neighbours 8 O at 2.59–3.27 Å
Th ×2 at 0.2323 0.1283 0.8730; neighbours 8 O at 2.32–2.58 Å
Mo ×2 at 0.2066 0.4036 0.6082; neighbours 5 O at 1.73–2.33 Å
Mo ×2 at 0.8509 0.9490 0.7482; neighbours 5 O at 1.71–2.49 Å
Mo ×2 at 0.6188 0.2568 0.0474; neighbours 5 O at 1.71–2.48 Å
O ×2 at 0.6195 0.9707 0.8882; neighbours 1 Mo at 1.91 Å, 2 Th at 2.40–2.58 Å
O ×2 at 0.8653 0.1141 0.0254; neighbours 1 Mo at 1.90 Å, 2 Th at 2.41–2.55 Å
O ×2 at 0.1305 0.4170 0.4485; neighbours 2 Mo at 1.79–2.33 Å, 2 K at 2.81–2.90 Å
O ×2 at 0.3493 0.5309 0.6157; neighbours 1 Mo at 1.73 Å, 2 K at 2.75–2.78 Å
O ×2 at 0.0859 0.8054 0.7733; neighbours 2 Mo at 1.76–2.48 Å, 2 K at 2.63–2.83 Å
O ×2 at 0.4112 0.2351 0.1891; neighbours 2 Mo at 1.76–2.49 Å, 2 K at 2.67–2.74 Å
O ×2 at 0.7142 0.9856 0.6023; neighbours 1 Mo at 1.71 Å, 2 K at 2.60–2.91 Å
O ×2 at 0.7415 0.4036 0.0079; neighbours 1 Mo at 1.71 Å, 2 K at 2.59–2.76 Å
O ×2 at 0.4294 0.2468 0.6661; neighbours 1 Mo at 1.81 Å, 1 Th at 2.36 Å, 1 K at 2.75 Å
O ×2 at 0.9995 0.3378 0.7565; neighbours 1 Mo at 1.83 Å, 1 Th at 2.32 Å, 1 K at 2.70 Å
O ×2 at 0.9714 0.9188 0.2818; neighbours 1 Mo at 1.77 Å, 1 Th at 2.37 Å
O ×2 at 0.5899 0.7100 0.0792; neighbours 1 Mo at 1.77 Å, 1 Th at 2.38 Å, 1 K at 3.27 Å
Volume 286.7 Å³ per formula unit, formation energy −2.436 eV/atom

# Crystal structures (±0.05 eV/atom)

KGdTi4O12
Space group Amm2 (No. 38), 36 atoms in the conventional cell
Cell: a = 7.694 Å, b = 7.866 Å, c = 7.532 Å
K ×2; neighbours 12 O at 2.70–3.03 Å
Gd ×2; neighbours 12 O at 2.42–3.03 Å
Ti ×8; neighbours 6 O at 1.85–2.12 Å
O ×8; neighbours 2 Ti at 1.86–1.98 Å, 1 Gd at 2.56 Å, 1 K at 2.95 Å
O ×4; neighbours 2 Ti at 1.86 Å, 1 Gd at 2.51 Å, 1 K at 3.03 Å
O ×4; neighbours 2 Ti at 2.12 Å, 1 Gd at 2.53 Å, 1 K at 2.71 Å
O ×4; neighbours 2 Ti at 1.85 Å, 2 K at 2.70–2.75 Å
O ×4; neighbours 2 Ti at 2.04 Å, 2 Gd at 2.42–3.03 Å
Volume 227.9 Å³ per formula unit, formation energy −2.601 eV/atom

H13N3Se2O8
Space group Cc (No. 9), 104 atoms in the conventional cell
Cell: a = 10.436 Å, b = 5.941 Å, c = 15.625 Å, β = 103.70 °
H ×4; neighbours 1 N at 1.02 Å
H ×4; neighbours 1 N at 1.03 Å
H ×4; neighbours 1 N at 1.02 Å
H ×4; neighbours 1 N at 1.03 Å
H ×4; neighbours 1 N at 1.03 Å
H ×4; neighbours 1 N at 1.03 Å
H ×4; neighbours 1 N at 1.03 Å
H ×4; neighbours 1 N at 1.03 Å
H ×4; neighbours 1 N at 1.02 Å
H ×4; neighbours 1 N at 1.02 Å
H ×4; neighbours 1 N at 1.03 Å
H ×4; neighbours 1 N at 1.03 Å
H ×4; neighbours 1 O at 1.01 Å
Se ×4; neighbours 4 O at 1.63–1.65 Å
Se ×4; neighbours 4 O at 1.61–1.72 Å
N ×4; neighbours 4 H at 1.02 Å
N ×4; neighbours 4 H at 1.02 Å
N ×4; neighbours 4 H at 1.02 Å
O ×4; neighbours 1 Se at 1.65 Å
O ×4; neighbours 1 H at 1.01 Å, 1 Se at 1.72 Å
O ×4; neighbours 1 Se at 1.63 Å
O ×4; neighbours 1 Se at 1.61 Å
O ×4; neighbours 1 Se at 1.64 Å
O ×4; neighbours 1 Se at 1.63 Å
O ×4; neighbours 1 Se at 1.63 Å
O ×4; neighbours 1 Se at 1.62 Å
Volume 235.3 Å³ per formula unit, formation energy −0.727 eV/atom

Y2FeSbO7
Space group Imma (No. 74), 44 atoms in the conventional cell
Cell: a = 7.150 Å, b = 7.269 Å, c = 10.158 Å
Y ×4; neighbours 8 O at 2.18–2.50 Å
Y ×4; neighbours 8 O at 2.23–2.49 Å
Fe ×4; neighbours 6 O at 2.00–2.03 Å
Sb ×4; neighbours 6 O at 1.95–1.98 Å
O ×4; neighbours 2 Sb at 1.98 Å, 2 Y at 2.50 Å
O ×4; neighbours 2 Fe at 2.00 Å, 2 Y at 2.45 Å
O ×16; neighbours 1 Sb at 1.95 Å, 1 Fe at 2.03 Å, 2 Y at 2.45–2.49 Å
O ×4; neighbours 4 Y at 2.18–2.23 Å
Volume 132.0 Å³ per formula unit, formation energy −2.827 eV/atom

Y3TaO7
Space group Pc (No. 7), 22 atoms in the conventional cell
Cell: a = 7.951 Å, b = 5.562 Å, c = 7.493 Å, β = 117.80 °
Y ×2; neighbours 6 O at 2.12–3.16 Å
Y ×2; neighbours 6 O at 2.14–2.39 Å
Y ×2; neighbours 8 O at 2.28–2.61 Å
Ta ×2; neighbours 6 O at 1.90–2.25 Å
O ×2; neighbours 1 Ta at 1.90 Å, 2 Y at 2.32 Å
O ×2; neighbours 4 Y at 2.12–2.61 Å
O ×2; neighbours 4 Y at 2.20–2.30 Å
O ×2; neighbours 4 Y at 2.20–3.16 Å, 1 Ta at 2.25 Å
O ×2; neighbours 1 Ta at 1.94 Å, 2 Y at 2.12–2.44 Å
O ×2; neighbours 1 Ta at 1.96 Å, 3 Y at 2.32–2.49 Å
O ×2; neighbours 2 Ta at 2.02 Å, 1 Y at 2.31 Å
Volume 146.6 Å³ per formula unit, formation energy −3.675 eV/atom